## Z3SbO7, Z = Sm, Gd, Ho, Er and Lu, space group Cmcm (No. 63) (computed, machine-learned potential, ±3 kJ/mol per atom)

compound,a (Å),b (Å),c (Å),Z–O distance (Å),formation energy from the elements (kJ/mol)
Sm3SbO7,7.494,10.669,7.582,2.24,-3440
Gd3SbO7,7.456,10.582,7.524,2.23,-3463
Ho3SbO7,7.362,10.429,7.424,2.19,-3522
Er3SbO7,7.342,10.392,7.401,2.18,-3535
Lu3SbO7,7.286,10.287,7.323,2.15,-3531

## Polymorphs of Sb3O14 (±11 kJ/mol)

a) P1, 236.5 Å³ per formula unit, energy above the lowest 118.4 kJ/mol; a = 5.301 Å, b = 5.384 Å, c = 17.424 Å, α = 92.9 °, β = 94.0 °, γ = 107.0 °
   Sb: 5 to 6 O at 1.87–2.29 Å
   O: 0 to 2 O at 1.19–1.49 Å, 0 to 3 Sb at 1.87–2.29 Å

b) P1, 257.1 Å³ per formula unit, energy above the lowest 0.0 kJ/mol; a = 5.143 Å, b = 5.691 Å, c = 19.316 Å, α = 87.5 °, β = 84.9 °, γ = 65.9 °
   Sb: 5 to 6 O at 1.89–2.21 Å
   O: 0 to 1 O at 1.19–1.31 Å, 0 to 3 Sb at 1.89–2.21 Å

## Coordination of Sb by O alone, 3649 crystal sites

neighbours  share
6           58%
4           19%
3           17%
5           5%
other       1%

## Lowest-energy products of mixtures of solids, 0 K

2 Sb2O3 + 3 Sn = 4 Sb + 3 SnO2   -306 ± 20 kJ/mol
3 HgCl2 + 2 Pm = 3 Hg + 2 PmCl3   -1250 ± 20 kJ/mol
PmCl3 + ErCl3: no products of lower energy found
Al2O3 + MnO2: no products of lower energy found
TcF4 + 4 Tl = Tc + 4 TlF   -322 ± 17 kJ/mol
DyF3 + GeF4: no products of lower energy found

Sb2O5 + Y2O3 ⟶ 2 YSbO4   -231 ± 19 kJ/mol
USe3 + Rh2Se3 ⟶ 2 RhSe2 + USe2   -16 ± 30 kJ/mol
MgBr2 + RbBr: no products of lower energy found
Ac2O3 + Pr2O3: no products of lower energy found
3 IrSe2 + 6 CuSe ⟶ 2 Cu3Se2 + Ir3Se8   -24 ± 60 kJ/mol
2 TlCl + Ca ⟶ 2 Tl + CaCl2   -396 ± 10 kJ/mol
SiF4 + GeF4: no products of lower energy found
OsSe2 + Gd2Se3: no products of lower energy found
LiF + MoF6: no products of lower energy found
PbBr2 + PdBr2: no products of lower energy found

Sb2O5 + Tl2O ⟶ 2 TlSbO3
Formation energies (kJ/mol): Sb2O5 -1018.1; Tl2O -162.5; TlSbO3 -684.5.
ΔE = 2×(-684.5) − 1×(-1018.1) − 1×(-162.5) ≈ -188 ± 16 kJ/mol

PbS + Ir2S3: no products of lower energy found

ZrI4 + ThI4: no products of lower energy found

8 PCl5 + 20 Ni ⟶ 17 NiCl2 + 2 PCl3 + 3 NiP2
Formation energies (kJ/mol): PCl5 -437.4; Ni 0.0; NiCl2 -312.4; PCl3 -319.3; NiP2 -121.9.
ΔE = 17×(-312.4) + 2×(-319.3) + 3×(-121.9) − 8×(-437.4) − 20×(0.0) ≈ -2816 ± 80 kJ/mol

Tl2S + Na2S: no products of lower energy found

AlF3 + HoF3: no products of lower energy found

Lu2Te3 + Hf: no products of lower energy found

CeBr3 + CrBr3: no products of lower energy found